# Relaxed crystal structures (calculated, from a machine-learned potential, ±0.05 eV per atom)

CsMg6Fe
Space group Amm2 (No. 38), 16 atoms in the conventional cell
Cell: a = 4.837 Å, b = 6.167 Å, c = 17.830 Å
Cs ×2 at 0.0000 0.0000 0.7127; neighbours 8 Mg at 4.04–4.29 Å, 2 Fe at 4.16 Å, 2 Cs at 4.84 Å
Mg ×4 at 0.0000 0.7396 0.9359; neighbours 1 Fe at 2.68 Å, 8 Mg at 2.96–3.21 Å, 1 Cs at 4.29 Å
Mg ×4 at 0.5000 0.2541 0.5474; neighbours 2 Fe at 2.86 Å, 5 Mg at 3.03–3.13 Å, 2 Cs at 4.12 Å
Mg ×2 at 0.5000 0.5000 0.8699; neighbours 6 Mg at 3.07–3.11 Å
Mg ×2 at 0.5000 0.0000 0.8940; neighbours 8 Mg at 3.00–3.13 Å, 2 Cs at 4.04 Å
Fe ×2 at 0.0000 0.5000 0.5565; neighbours 6 Mg at 2.68–2.86 Å, 2 Cs at 4.16 Å
Volume 265.9 Å³ per formula unit, formation energy 3.19 eV per formula unit

---

CsMg6Fe
Space group Pm (No. 6), 16 atoms in the conventional cell
Cell: a = 3.283 Å, b = 4.900 Å, c = 26.877 Å, β = 90.09 °
Cs ×1 at 0.3128 0.0000 0.7794; neighbours 8 Cs at 3.28–5.90 Å, 10 Mg at 3.85–4.79 Å
Cs ×1 at 0.8235 0.0000 0.2793; neighbours 8 Cs at 3.28–5.90 Å, 10 Mg at 3.85–4.80 Å
Mg ×1 at 0.3270 0.5000 0.0046; neighbours 2 Fe at 2.83 Å, 10 Mg at 2.98–3.34 Å
Mg ×1 at 0.8256 0.5000 0.8966; neighbours 8 Mg at 3.03–3.34 Å, 4 Cs at 4.30–4.33 Å
Mg ×1 at 0.8009 0.5000 0.6745; neighbours 2 Fe at 2.79 Å, 4 Mg at 2.98–3.28 Å, 4 Cs at 4.07–4.09 Å
Mg ×1 at 0.7963 0.0000 0.6112; neighbours 6 Mg at 2.94–3.28 Å, 4 Fe at 3.00 Å, 1 Cs at 4.79 Å
Mg ×1 at 0.2951 0.0000 0.5205; neighbours 10 Mg at 2.94–3.28 Å, 2 Fe at 3.09 Å
Mg ×1 at 0.3265 0.0000 0.9227; neighbours 10 Mg at 3.03–3.29 Å, 1 Cs at 3.85 Å
Mg ×1 at 0.7952 0.5000 0.5046; neighbours 2 Fe at 2.83 Å, 10 Mg at 2.98–3.34 Å
Mg ×1 at 0.2945 0.5000 0.3966; neighbours 8 Mg at 3.03–3.34 Å, 4 Cs at 4.28–4.35 Å
Mg ×1 at 0.3283 0.5000 0.1745; neighbours 2 Fe at 2.79 Å, 4 Mg at 2.98–3.28 Å, 4 Cs at 4.07–4.09 Å
Mg ×1 at 0.3285 0.0000 0.1112; neighbours 6 Mg at 2.94–3.28 Å, 4 Fe at 3.00 Å, 1 Cs at 4.80 Å
Mg ×1 at 0.8274 0.0000 0.0205; neighbours 10 Mg at 2.94–3.28 Å, 2 Fe at 3.09 Å
Mg ×1 at 0.7932 0.0000 0.4227; neighbours 10 Mg at 3.03–3.29 Å, 1 Cs at 3.85 Å
Fe ×1 at 0.2972 0.5000 0.5906; neighbours 10 Mg at 2.79–3.09 Å, 2 Fe at 3.28 Å
Fe ×1 at 0.8280 0.5000 0.0906; neighbours 10 Mg at 2.79–3.09 Å, 2 Fe at 3.28 Å
Volume 216.2 Å³ per formula unit, formation energy 1.99 eV per formula unit

---

CsMgFeMo2O8
Space group P1 (No. 1), 13 atoms in the conventional cell
Cell: a = 5.468 Å, b = 5.554 Å, c = 7.456 Å, α = 88.90 °, β = 88.03 °, γ = 60.68 °
Cs ×1 at 0.0017 0.9986 0.5121; neighbours 12 O at 2.98–3.34 Å
Mg ×1 at 0.3295 0.3367 0.2482; neighbours 4 O at 1.97–2.01 Å
Fe ×1 at 0.9916 0.9960 0.0103; neighbours 6 O at 2.07–2.23 Å
Mo ×1 at 0.3258 0.3356 0.7606; neighbours 4 O at 1.75–1.81 Å
Mo ×1 at 0.6709 0.6649 0.2327; neighbours 4 O at 1.73–1.89 Å
O ×1 at 0.3398 0.3357 0.5175; neighbours 1 Mo at 1.81 Å, 1 Mg at 2.01 Å, 3 Cs at 3.16–3.21 Å
O ×1 at 0.7000 0.6670 0.4632; neighbours 1 Mo at 1.73 Å, 3 Cs at 3.05–3.34 Å
O ×1 at 0.0689 0.6592 0.8426; neighbours 1 Mo at 1.76 Å, 1 Fe at 2.13 Å, 1 Cs at 2.99 Å
O ×1 at 0.6518 0.2640 0.8412; neighbours 1 Mo at 1.75 Å, 1 Fe at 2.15 Å, 1 Cs at 2.99 Å
O ×1 at 0.2496 0.0781 0.8400; neighbours 1 Mo at 1.76 Å, 1 Fe at 2.07 Å, 1 Cs at 2.98 Å
O ×1 at 0.9915 0.3281 0.1731; neighbours 1 Mo at 1.88 Å, 1 Mg at 1.97 Å, 1 Fe at 2.23 Å, 1 Cs at 3.08 Å
O ×1 at 0.3426 0.6723 0.1626; neighbours 1 Mo at 1.87 Å, 1 Mg at 1.99 Å, 1 Fe at 2.21 Å, 1 Cs at 3.18 Å
O ×1 at 0.6696 0.9972 0.1694; neighbours 1 Mo at 1.89 Å, 1 Mg at 1.97 Å, 1 Fe at 2.09 Å, 1 Cs at 3.19 Å
Volume 197.3 Å³ per formula unit, formation energy -26.34 eV per formula unit

---

CsMg14FeO16
Space group P4/mmm (No. 123), 32 atoms in the conventional cell
Cell: a = 8.744 Å, c = 4.267 Å
Cs ×1 at 0.5000 0.5000 0.0000; neighbours 14 O at 2.13–3.75 Å
Mg ×2 at 0.0000 0.5000 0.0000; neighbours 6 O at 1.88–2.24 Å
Mg ×4 at 0.0000 0.2476 0.5000; neighbours 6 O at 2.13–2.21 Å
Mg ×4 at 0.5000 0.2294 0.5000; neighbours 6 O at 2.01–2.37 Å
Mg ×4 at 0.2446 0.2446 0.0000; neighbours 6 O at 2.13–2.25 Å
Fe ×1 at 0.0000 0.0000 0.0000; neighbours 6 O at 2.13 Å
O ×4 at 0.2440 0.0000 0.0000; neighbours 5 Mg at 2.13–2.24 Å, 1 Fe at 2.13 Å
O ×4 at 0.2148 0.5000 0.0000; neighbours 5 Mg at 1.88–2.25 Å, 1 Cs at 2.49 Å
O ×4 at 0.2503 0.2503 0.5000; neighbours 6 Mg at 2.13–2.19 Å, 2 Cs at 3.75 Å
O ×1 at 0.0000 0.0000 0.5000; neighbours 2 Fe at 2.13 Å, 4 Mg at 2.17 Å
O ×2 at 0.0000 0.5000 0.5000; neighbours 6 Mg at 2.01–2.21 Å
O ×1 at 0.5000 0.5000 0.5000; neighbours 2 Cs at 2.13 Å, 4 Mg at 2.37 Å
Volume 326.2 Å³ per formula unit, formation energy -84.96 eV per formula unit

---

CsMgFeS2O8
Space group P1 (No. 1), 13 atoms in the conventional cell
Cell: a = 4.955 Å, b = 4.964 Å, c = 9.878 Å, α = 89.68 °, β = 89.63 °, γ = 60.24 °
Cs ×1 at 0.9984 0.9948 0.4154; neighbours 9 O at 3.01–3.85 Å
Mg ×1 at 0.3360 0.3325 0.7578; neighbours 3 O at 2.08 Å
Fe ×1 at 0.0001 0.9980 0.0119; neighbours 6 O at 2.02–2.31 Å
S ×1 at 0.6693 0.6672 0.8165; neighbours 4 O at 1.45–1.49 Å
S ×1 at 0.3316 0.3325 0.1733; neighbours 4 O at 1.46–1.48 Å
O ×1 at 0.0675 0.6276 0.1251; neighbours 1 S at 1.48 Å, 1 Fe at 2.03 Å, 1 Cs at 3.33 Å
O ×1 at 0.2987 0.0698 0.1241; neighbours 1 S at 1.48 Å, 1 Fe at 2.02 Å, 1 Cs at 3.33 Å
O ×1 at 0.3888 0.6603 0.8675; neighbours 1 S at 1.49 Å, 1 Mg at 2.08 Å, 1 Fe at 2.31 Å
O ×1 at 0.3336 0.3298 0.3212; neighbours 1 S at 1.46 Å, 3 Cs at 3.01 Å
O ×1 at 0.6727 0.6686 0.6702; neighbours 1 S at 1.45 Å, 3 Cs at 3.75–3.85 Å
O ×1 at 0.9529 0.3888 0.8688; neighbours 1 S at 1.49 Å, 1 Mg at 2.08 Å, 1 Fe at 2.31 Å
O ×1 at 0.6256 0.3029 0.1222; neighbours 1 S at 1.48 Å, 1 Fe at 2.03 Å, 1 Cs at 3.37 Å
O ×1 at 0.6624 0.9521 0.8689; neighbours 1 S at 1.49 Å, 1 Mg at 2.09 Å, 1 Fe at 2.29 Å
Volume 210.9 Å³ per formula unit, formation energy -21.99 eV per formula unit

---

CsMgFeS2O8
Space group P1 (No. 1), 13 atoms in the conventional cell
Cell: a = 5.102 Å, b = 5.240 Å, c = 9.504 Å, α = 86.95 °, β = 87.82 °, γ = 61.64 °
Cs ×1 at 0.9992 0.0082 0.4786; neighbours 9 O at 3.09–3.64 Å
Mg ×1 at 0.6752 0.7429 0.1073; neighbours 4 O at 1.94–1.96 Å
Fe ×1 at 0.9991 0.9450 0.8510; neighbours 3 O at 1.92–2.07 Å
S ×1 at 0.6503 0.6076 0.7907; neighbours 4 O at 1.44–1.52 Å
S ×1 at 0.3416 0.3895 0.2364; neighbours 4 O at 1.45–1.48 Å
O ×1 at 0.0627 0.6370 0.1846; neighbours 1 S at 1.48 Å, 1 Mg at 1.94 Å, 1 Cs at 3.41 Å
O ×1 at 0.3859 0.1220 0.1713; neighbours 1 S at 1.48 Å, 1 Mg at 1.94 Å, 1 Cs at 3.64 Å
O ×1 at 0.3949 0.5802 0.8526; neighbours 1 S at 1.48 Å, 1 Fe at 2.02 Å
O ×1 at 0.3295 0.3576 0.3887; neighbours 1 S at 1.45 Å, 3 Cs at 3.09–3.15 Å
O ×1 at 0.5805 0.7930 0.6650; neighbours 1 S at 1.44 Å, 2 Cs at 3.20–3.28 Å
O ×1 at 0.8962 0.3169 0.7615; neighbours 1 S at 1.47 Å, 1 Fe at 1.92 Å, 1 Cs at 3.11 Å
O ×1 at 0.5915 0.4461 0.1939; neighbours 1 S at 1.48 Å, 1 Mg at 1.94 Å, 1 Cs at 3.48 Å
O ×1 at 0.7559 0.7291 0.9042; neighbours 1 S at 1.52 Å, 1 Mg at 1.96 Å, 1 Fe at 2.07 Å
Volume 223.2 Å³ per formula unit, formation energy -23.33 eV per formula unit

---

Cs4FeMo3O12
Space group P31c (No. 159), 40 atoms in the conventional cell
Cell: a = 6.200 Å, c = 24.190 Å
Cs ×2 at 0.3333 0.6667 0.1599; neighbours 12 O at 2.95–3.58 Å
Cs ×2 at 0.3333 0.6667 0.3354; neighbours 9 O at 3.01–3.58 Å
Cs ×2 at 0.6667 0.3333 0.0315; neighbours 10 O at 3.05–3.23 Å
Cs ×2 at 0.6667 0.3333 0.4706; neighbours 9 O at 3.05–3.25 Å
Fe ×2 at 0.0000 0.0000 0.2503; neighbours 5 O at 2.00–2.11 Å
Mo ×2 at 0.0000 0.0000 0.0929; neighbours 4 O at 1.75–1.81 Å
Mo ×2 at 0.0000 0.0000 0.4073; neighbours 4 O at 1.76–1.80 Å
Mo ×2 at 0.6667 0.3333 0.2292; neighbours 4 O at 1.73–1.79 Å
O ×6 at 0.1525 0.8459 0.0679; neighbours 1 Mo at 1.75 Å, 4 Cs at 2.95–3.23 Å
O ×6 at 0.1536 0.8448 0.4312; neighbours 1 Mo at 1.76 Å, 4 Cs at 3.01–3.25 Å
O ×2 at 0.0000 0.0000 0.1676; neighbours 1 Mo at 1.81 Å, 1 Fe at 2.00 Å, 3 Cs at 3.58 Å
O ×2 at 0.0000 0.0000 0.3330; neighbours 1 Mo at 1.80 Å, 1 Fe at 2.00 Å, 3 Cs at 3.58 Å
O ×2 at 0.6667 0.3333 0.1577; neighbours 1 Mo at 1.73 Å, 4 Cs at 3.05–3.58 Å
O ×6 at 0.3741 0.0840 0.2523; neighbours 1 Mo at 1.79 Å, 1 Fe at 2.11 Å, 2 Cs at 3.18–3.33 Å
Volume 402.6 Å³ per formula unit, formation energy -42.77 eV per formula unit

---

Cs2Fe2Mo3O12
Space group P2_13 (No. 198), 76 atoms in the conventional cell
Cell: a = 10.863 Å
Cs ×4 at 0.3203 0.3203 0.3203; neighbours 15 O at 3.19–3.93 Å
Cs ×4 at 0.4571 0.0429 0.9571; neighbours 12 O at 3.12–3.75 Å
Fe ×4 at 0.6622 0.1622 0.3378; neighbours 6 O at 2.08–2.10 Å
Fe ×4 at 0.3874 0.8874 0.6126; neighbours 6 O at 2.09 Å
Mo ×12 at 0.4727 0.1990 0.6226; neighbours 4 O at 1.76 Å
O ×12 at 0.5496 0.2252 0.4814; neighbours 1 Mo at 1.77 Å, 1 Fe at 2.10 Å, 3 Cs at 3.22–3.68 Å
O ×12 at 0.4848 0.0438 0.6710; neighbours 1 Mo at 1.77 Å, 1 Fe at 2.10 Å, 2 Cs at 3.12–3.93 Å
O ×12 at 0.3185 0.2440 0.6034; neighbours 1 Mo at 1.76 Å, 1 Fe at 2.08 Å, 1 Cs at 3.19 Å
O ×12 at 0.5472 0.2905 0.7346; neighbours 1 Mo at 1.77 Å, 1 Fe at 2.09 Å, 3 Cs at 3.26–3.75 Å
Volume 320.5 Å³ per formula unit, formation energy -38.33 eV per formula unit

# Relaxed crystal structures (±5 kJ/mol per atom)

CsFeMo2O8
Space group P-3m1 (No. 164), 12 atoms in the conventional cell
Cell: a = 5.701 Å, c = 7.832 Å
Cs ×1 at 0.0000 0.0000 0.0000; neighbours 12 O at 3.18–3.33 Å
Fe ×1 at 0.0000 0.0000 0.5000; neighbours 6 O at 1.98 Å
Mo ×2 at 0.6667 0.3333 0.2810; neighbours 4 O at 1.72–1.78 Å
O ×2 at 0.6667 0.3333 0.0612; neighbours 1 Mo at 1.72 Å, 3 Cs at 3.33 Å
O ×6 at 0.8379 0.6758 0.3505; neighbours 1 Mo at 1.78 Å, 1 Fe at 1.98 Å, 1 Cs at 3.18 Å
Volume 220.5 Å³ per formula unit, formation energy -2334 kJ/mol
Same arrangement of atoms: CsCrMo2O8, CsAlMo2O8, CsLuMo2O8, CsScW2O8

---

CsFeMo2O8
Space group P-3 (No. 147), 12 atoms in the conventional cell
Cell: a = 5.540 Å, c = 7.985 Å
Cs ×1 at 0.0000 0.0000 0.5000; neighbours 12 O at 3.25 Å
Fe ×1 at 0.0000 0.0000 0.0000; neighbours 6 O at 1.99 Å
Mo ×2 at 0.3333 0.6667 0.2125; neighbours 4 O at 1.72–1.78 Å
O ×2 at 0.3333 0.6667 0.4282; neighbours 1 Mo at 1.72 Å, 3 Cs at 3.25 Å
O ×6 at 0.0866 0.3239 0.1459; neighbours 1 Mo at 1.78 Å, 1 Fe at 1.99 Å, 1 Cs at 3.25 Å
Volume 212.3 Å³ per formula unit, formation energy -2337 kJ/mol

---

CsFeN
Space group P2_1/m (No. 11), 12 atoms in the conventional cell
Cell: a = 6.205 Å, b = 3.636 Å, c = 12.117 Å, β = 90.25 °
Cs ×2 at 0.4668 0.2500 0.1553; neighbours 3 N at 3.08–3.25 Å
Cs ×2 at 0.0321 0.7500 0.6555; neighbours 3 N at 3.08–3.24 Å
Fe ×2 at 0.9710 0.7500 0.0628; neighbours 3 N at 1.85–1.91 Å, 2 Fe at 2.40 Å
Fe ×2 at 0.5270 0.2500 0.5631; neighbours 3 N at 1.85–1.91 Å, 2 Fe at 2.40 Å
N ×2 at 0.4614 0.2500 0.4093; neighbours 3 Fe at 1.85–1.91 Å, 3 Cs at 3.08–3.24 Å
N ×2 at 0.0416 0.7500 0.9098; neighbours 3 Fe at 1.85–1.91 Å, 3 Cs at 3.08–3.25 Å
Volume 68.3 Å³ per formula unit, formation energy -2 kJ/mol